# AgZn3 polymorphs (calculated, ±0.6 kcal/mol)

1) P6_3/mmc, 59.8 Å³ per formula unit, energy above the lowest 0.0 kcal/mol; a = 5.591 Å, c = 4.417 Å
   Zn (0.330, 0.165, 0.750): 8 Zn at 2.73–2.82 Å, 4 Ag at 2.74–2.80 Å
   Ag (0.667, 0.333, 0.250): 12 Zn at 2.74–2.80 Å

2) P-6m2, 60.5 Å³ per formula unit, energy above the lowest 1.4 kcal/mol; a = 2.837 Å, c = 8.682 Å
   Zn (0.333, 0.667, 0.000): 12 Zn at 2.70–2.84 Å
   Zn (0.000, 0.000, 0.753): 9 Zn at 2.70–2.84 Å, 3 Ag at 2.74 Å
   Ag (0.333, 0.667, 0.500): 6 Zn at 2.74 Å, 6 Ag at 2.84 Å

# AgZnF3 polymorphs (±3 kJ/mol)

A) R-3, 67.9 Å³ per formula unit, energy above the lowest 0.0 kJ/mol; a = 5.418 Å, c = 16.021 Å
   Zn (0.667, 0.333, 0.992): 6 F at 2.00–2.06 Å
   Ag (0.000, 0.000, 0.861): 6 F at 2.37–2.57 Å
   F (0.726, 0.678, 0.737): 2 Zn at 2.00–2.06 Å, 2 Ag at 2.37–2.57 Å

B) Pm-3m, 62.8 Å³ per formula unit, energy above the lowest 2.2 kJ/mol; a = 3.975 Å
   Zn (0.500, 0.500, 0.500): 6 F at 1.99 Å
   Ag (0.000, 0.000, 0.000): no near neighbours
   F (0.000, 0.500, 0.500): 2 Zn at 1.99 Å

# AgZnPO4 polymorphs (±1.1 kcal/mol)

A) P2_1/c, 97.8 Å³ per formula unit, energy above the lowest 0.0 kcal/mol
   Zn: 4 O at 1.94 Å
   Ag: 4 O at 2.28–2.48 Å
   P: 4 O at 1.53 Å
   O: 1 P at 1.53 Å, 1 Zn at 1.94 Å, 1 Ag at 2.28–2.48 Å
B) P2_1, 92.0 Å³ per formula unit, energy above the lowest 1.0 kcal/mol
   Zn: 4 O at 1.93–1.96 Å
   Ag: 4 O at 2.33–2.54 Å
   P: 4 O at 1.53 Å
   O: 1 P at 1.53 Å, 1 Zn at 1.93–1.96 Å, 1 Ag at 2.33–2.54 Å
C) P2_1/c, 90.4 Å³ per formula unit, energy above the lowest 1.2 kcal/mol
   Zn: 4 O at 1.92–1.96 Å
   Ag: 4 to 5 O at 2.30–2.75 Å
   P: 4 O at 1.53 Å
   O: 1 P at 1.53 Å, 1 Zn at 1.92–1.96 Å, 1 to 2 Ag at 2.30–2.75 Å

# Al polymorphs (±0.15 kcal/mol)

A) P6_3/mmc, 16.4 Å³ per formula unit, relative energy 0.9 kcal/mol; a = 2.837 Å, c = 4.701 Å
   Al: 12 Al at 2.84–2.86 Å

B) P6_3/mmc, 16.3 Å³ per formula unit, relative energy 0.4 kcal/mol; a = 2.841 Å, c = 9.328 Å
   Al: 12 Al at 2.84 Å

C) P1, 17.1 Å³ per formula unit, relative energy 2.1 kcal/mol; a = 11.525 Å, b = 12.165 Å, c = 12.264 Å, α = 91.0 °, β = 94.9 °, γ = 92.6 °
   Al: 7 to 12 Al at 2.61–3.02 Å

D) P1, 16.9 Å³ per formula unit, relative energy 1.9 kcal/mol; a = 11.471 Å, b = 11.935 Å, c = 12.712 Å, α = 94.6 °, β = 100.9 °, γ = 95.8 °
   Al: 6 to 12 Al at 2.64–3.02 Å

E) Fm-3m, 16.2 Å³ per formula unit, relative energy 0.0 kcal/mol; a = 4.017 Å
   Al: 12 Al at 2.84 Å

F) P1, 17.0 Å³ per formula unit, relative energy 2.0 kcal/mol; a = 11.633 Å, b = 11.819 Å, c = 12.517 Å, α = 82.5 °, β = 86.7 °, γ = 87.5 °
   Al: 7 to 11 Al at 2.63–3.02 Å

G) Im-3m, 16.7 Å³ per formula unit, relative energy 2.4 kcal/mol; a = 3.217 Å
   Al: 8 Al at 2.79 Å

H) I4/mmm, 23.5 Å³ per formula unit, relative energy 7.4 kcal/mol; a = 3.908 Å, c = 12.329 Å
   Al: 5 to 8 Al at 2.53–2.76 Å

# Al10Si2O19 polymorphs (±7 meV/atom)

a) Cmc2_1, 330.7 Å³ per formula unit, relative energy 5 meV/atom; a = 5.850 Å, b = 29.852 Å, c = 7.574 Å
   Al: 4 to 6 O at 1.68–2.09 Å
   Si: 4 to 5 O at 1.59–2.00 Å
   O: 2 to 4 Al at 1.68–2.09 Å, 0 to 1 Si at 1.59–2.00 Å

b) Pm, 342.7 Å³ per formula unit, relative energy 0 meV/atom; a = 7.414 Å, b = 2.890 Å, c = 15.995 Å, β = 90.7 °
   Al: 4 to 6 O at 1.70–2.07 Å
   Si: 4 O at 1.55–1.68 Å
   O: 0 to 3 Al at 1.70–2.07 Å, 0 to 2 Si at 1.55–1.68 Å

c) Pm, 340.7 Å³ per formula unit, relative energy 14 meV/atom; a = 7.361 Å, b = 2.901 Å, c = 15.954 Å, β = 90.0 °
   Al: 4 to 6 O at 1.70–2.31 Å
   Si: 4 O at 1.58–1.71 Å
   O: 1 to 3 Al at 1.70–2.31 Å, 0 to 2 Si at 1.58–1.71 Å

# Al2Bi7RuBr2Cl8 polymorphs (±3 kcal/mol)

1) P2_1/c, 590.4 Å³ per formula unit, energy above the lowest 0.0 kcal/mol
   Al: 4 Cl at 2.13–2.15 Å
   Bi: 0 to 2 Br at 2.96–3.45 Å, 0 to 1 Ru at 2.76 Å, 0 to 1 Cl at 3.31–3.37 Å
   Ru: 1 Bi at 2.76 Å, 1 Ru at 2.88 Å
   Br: 4 Bi at 2.96–3.45 Å
   Cl: 1 Al at 2.13–2.15 Å, 0 to 1 Bi at 3.31–3.37 Å

2) P2_1/c, 603.1 Å³ per formula unit, energy above the lowest 3.3 kcal/mol
   Al: 4 Cl at 2.12–2.15 Å
   Bi: 0 to 2 Br at 2.91–3.59 Å, 0 to 1 Ru at 2.84–2.87 Å, 0 to 1 Cl at 3.25–3.36 Å
   Ru: 1 Ru at 2.82 Å, 2 Bi at 2.84–2.87 Å
   Br: 3 to 4 Bi at 2.91–3.59 Å
   Cl: 1 Al at 2.12–2.15 Å, 0 to 1 Bi at 3.25–3.36 Å